CuR3SiSe7, R = La, Ce, Pr, Nd, Sm, Gd, Tb, Dy and Ho, space group P6_3 (No. 173) (computed, from a machine-learned potential, ±0.7 kcal/mol per atom)

CuLa3SiSe7: a 10.684 Å; c 6.042 Å; volume per formula unit 298.6 Å³; R–Se distance 2.98 Å; energy of formation -469 kcal/mol. CuCe3SiSe7: a 10.588 Å; c 6.005 Å; volume per formula unit 291.5 Å³; R–Se distance 2.95 Å; energy of formation -459 kcal/mol. CuPr3SiSe7: a 10.526 Å; c 5.980 Å; volume per formula unit 286.9 Å³; R–Se distance 2.93 Å; energy of formation -450 kcal/mol. CuNd3SiSe7: a 10.478 Å; c 5.963 Å; volume per formula unit 283.5 Å³; R–Se distance 2.93 Å; energy of formation -448 kcal/mol. CuSm3SiSe7: a 10.406 Å; c 5.937 Å; volume per formula unit 278.4 Å³; R–Se distance 2.91 Å; energy of formation -439 kcal/mol. CuGd3SiSe7: a 10.337 Å; c 5.905 Å; volume per formula unit 273.2 Å³; R–Se distance 2.89 Å; energy of formation -433 kcal/mol. CuTb3SiSe7: a 10.292 Å; c 5.899 Å; volume per formula unit 270.6 Å³; R–Se distance 2.88 Å; energy of formation -433 kcal/mol. CuDy3SiSe7: a 10.253 Å; c 5.910 Å; volume per formula unit 269.0 Å³; R–Se distance 2.87 Å; energy of formation -436 kcal/mol. CuHo3SiSe7: a 10.215 Å; c 5.906 Å; volume per formula unit 266.9 Å³; R–Se distance 2.85 Å; energy of formation -433 kcal/mol.


Polymorphs of CuSeO3 (±0.8 kcal/mol)

1) P-1, 64.8 Å³ per formula unit, energy above the lowest 0.3 kcal/mol; a = 4.704 Å, b = 8.525 Å, c = 10.547 Å, α = 66.9 °, β = 88.3 °, γ = 88.4 °
   Cu: 4 to 5 O at 1.91–2.26 Å
   Se: 3 O at 1.66–1.75 Å
   O: 1 Se at 1.66–1.75 Å, 1 to 2 Cu at 1.91–2.26 Å
2) Pnma, 57.0 Å³ per formula unit, energy above the lowest 1.4 kcal/mol; a = 5.965 Å, b = 7.250 Å, c = 5.272 Å
   Cu: 4 O at 1.92–2.06 Å
   Se: 3 O at 1.70–1.74 Å
   O: 1 Se at 1.70–1.74 Å, 1 to 2 Cu at 1.92–2.06 Å
3) Pbca, 63.0 Å³ per formula unit, energy above the lowest 0.0 kcal/mol; a = 5.939 Å, b = 12.195 Å, c = 6.956 Å
   Cu: 5 O at 1.96–2.21 Å
   Se: 3 O at 1.68–1.72 Å
   O: 1 Se at 1.68–1.72 Å, 1 to 2 Cu at 1.96–2.21 Å
4) P2_1/c, 66.0 Å³ per formula unit, energy above the lowest 0.2 kcal/mol; a = 7.688 Å, b = 8.211 Å, c = 10.507 Å, β = 127.3 °
   Cu: 5 to 6 O at 1.94–2.40 Å
   Se: 3 O at 1.67–1.73 Å
   O: 1 Se at 1.67–1.73 Å, 1 to 2 Cu at 1.94–2.40 Å